# Crystal structures (calculated, ±0.7 kcal/mol per atom)

### BaSrNdMnO6
Space group P-1 (No. 2), 20 atoms in the conventional cell
Cell: a = 5.769 Å, b = 5.781 Å, c = 8.140 Å, α = 89.95 °, β = 89.93 °, γ = 89.82 °
Ba ×2 at 0.9988 0.9988 0.2498; neighbours 12 O at 2.77–3.07 Å
Sr ×2 at 0.4967 0.4985 0.2505; neighbours 12 O at 2.69–3.10 Å
Nd ×1 at 0.0000 0.5000 0.0000; neighbours 6 O at 2.18 Å
Nd ×1 at 0.5000 0.0000 0.5000; neighbours 6 O at 2.18 Å
Mn ×1 at 0.5000 0.0000 0.0000; neighbours 6 O at 1.91 Å
Mn ×1 at 0.0000 0.5000 0.5000; neighbours 6 O at 1.90 Å
O ×2 at 0.7320 0.2342 0.9915; neighbours 1 Mn at 1.91 Å, 1 Nd at 2.18 Å, 2 Sr at 2.83–2.93 Å, 2 Ba at 2.84–2.94 Å
O ×2 at 0.2417 0.2754 0.5212; neighbours 1 Mn at 1.91 Å, 1 Nd at 2.18 Å, 2 Sr at 2.73–2.95 Å, 2 Ba at 2.81–3.07 Å
O ×2 at 0.2729 0.2389 0.9781; neighbours 1 Mn at 1.91 Å, 1 Nd at 2.18 Å, 2 Sr at 2.75–2.98 Å, 2 Ba at 2.79–3.05 Å
O ×2 at 0.7672 0.2664 0.5065; neighbours 1 Mn at 1.91 Å, 1 Nd at 2.18 Å, 2 Sr at 2.84–2.93 Å, 2 Ba at 2.85–2.92 Å
O ×2 at 0.0180 0.4763 0.2670; neighbours 1 Mn at 1.90 Å, 1 Nd at 2.18 Å, 2 Ba at 2.77–3.03 Å, 2 Sr at 2.77–3.01 Å
O ×2 at 0.4884 0.0342 0.2330; neighbours 1 Mn at 1.91 Å, 1 Nd at 2.18 Å, 2 Sr at 2.69–3.10 Å, 2 Ba at 2.84–2.95 Å
Volume 135.7 Å³ per formula unit, formation energy -645 kcal/mol

### BaMnO3
Space group R-3m (No. 166), 75 atoms in the conventional cell
Cell: a = 5.652 Å, c = 35.221 Å
Ba ×6 at 0.3333 0.6667 0.4017; neighbours 12 O at 2.84–2.91 Å
Ba ×6 at 0.3333 0.6667 0.5328; neighbours 12 O at 2.83–3.06 Å
Ba ×3 at 0.6667 0.3333 0.3333; neighbours 12 O at 2.83–2.89 Å
Mn ×6 at 0.0000 0.0000 0.5686; neighbours 6 O at 1.88–1.91 Å, 2 Mn at 2.42–2.46 Å
Mn ×6 at 0.0000 0.0000 0.6385; neighbours 6 O at 1.91 Å, 1 Mn at 2.46 Å
Mn ×3 at 0.0000 0.0000 0.5000; neighbours 6 O at 1.90 Å, 2 Mn at 2.42 Å
O ×18 at 0.8495 0.1505 0.5339; neighbours 2 Mn at 1.90–1.91 Å, 4 Ba at 2.83–2.95 Å
O ×9 at 0.8333 0.1667 0.6667; neighbours 2 Mn at 1.91 Å, 4 Ba at 2.83–2.91 Å
O ×18 at 0.2959 0.1479 0.3973; neighbours 2 Mn at 1.88–1.92 Å, 4 Ba at 2.84–3.06 Å
Volume 65.0 Å³ per formula unit, formation energy -295 kcal/mol

### BaMnO3
Space group R-3m (No. 166), 45 atoms in the conventional cell
Cell: a = 5.640 Å, c = 20.844 Å
Ba ×6 at 0.3333 0.6667 0.8856; neighbours 12 O at 2.83–2.93 Å
Ba ×3 at 0.0000 0.0000 0.0000; neighbours 12 O at 2.82–2.89 Å
Mn ×6 at 0.6667 0.3333 0.7147; neighbours 6 O at 1.91 Å, 1 Mn at 2.47 Å
Mn ×3 at 0.6667 0.3333 0.8333; neighbours 6 O at 1.89 Å, 2 Mn at 2.47 Å
O ×9 at 0.8333 0.1667 0.6667; neighbours 2 Mn at 1.91 Å, 4 Ba at 2.82–2.89 Å
O ×18 at 0.8150 0.6300 0.8917; neighbours 2 Mn at 1.89–1.92 Å, 4 Ba at 2.83–2.93 Å
Volume 63.8 Å³ per formula unit, formation energy -295 kcal/mol

### Ba3MnO5
Space group I4/mcm (No. 140), 36 atoms in the conventional cell
Cell: a = 7.190 Å, c = 11.853 Å
Ba ×4 at 0.0000 0.0000 0.2500; neighbours 10 O at 2.96–3.05 Å
Ba ×8 at 0.1766 0.6766 0.5000; neighbours 8 O at 2.65–2.87 Å
Mn ×4 at 0.5000 0.0000 0.2500; neighbours 4 O at 1.77 Å
O ×4 at 0.5000 0.5000 0.5000; neighbours 6 Ba at 2.65–2.96 Å
O ×16 at 0.1314 0.6314 0.1516; neighbours 1 Mn at 1.77 Å, 5 Ba at 2.65–3.05 Å
Volume 153.2 Å³ per formula unit, formation energy -555 kcal/mol

### Ba5Mn5O14
Space group Ama2 (No. 40), 96 atoms in the conventional cell
Cell: a = 23.337 Å, b = 9.776 Å, c = 5.682 Å
Ba ×8 at 0.4542 0.8323 0.4945; neighbours 12 O at 2.82–2.99 Å
Ba ×8 at 0.8589 0.8385 0.5044; neighbours 11 O at 2.69–3.17 Å
Ba ×4 at 0.7500 0.5039 0.4994; neighbours 10 O at 2.72–2.98 Å
Mn ×8 at 0.3076 0.8322 0.4930; neighbours 5 O at 1.91–1.98 Å, 1 Mn at 2.69 Å
Mn ×4 at 0.0000 0.0000 0.9896; neighbours 6 O at 1.89 Å, 2 Mn at 2.49 Å
Mn ×8 at 0.8933 0.5028 0.4975; neighbours 6 O at 1.83–1.97 Å, 1 Mn at 2.49 Å
O ×8 at 0.9475 0.9259 0.7680; neighbours 2 Mn at 1.90–1.97 Å, 4 Ba at 2.69–2.92 Å
O ×8 at 0.3482 0.9089 0.7584; neighbours 2 Mn at 1.92 Å, 4 Ba at 2.80–2.99 Å
O ×4 at 0.7500 0.2506 0.3024; neighbours 2 Mn at 1.91 Å, 4 Ba at 2.72–3.17 Å
O ×8 at 0.3481 0.6607 0.5105; neighbours 2 Mn at 1.92 Å, 4 Ba at 2.80–2.99 Å
O ×8 at 0.5513 0.6497 0.4912; neighbours 2 Mn at 1.89–1.93 Å, 4 Ba at 2.79–2.88 Å
O ×8 at 0.9484 0.9264 0.2134; neighbours 2 Mn at 1.89–1.93 Å, 4 Ba at 2.80–2.93 Å
O ×8 at 0.3531 0.9168 0.2370; neighbours 2 Mn at 1.83–1.98 Å, 4 Ba at 2.83–2.90 Å
O ×4 at 0.2500 0.9697 0.5213; neighbours 2 Mn at 1.91 Å, 4 Ba at 2.73–3.16 Å
Volume 324.1 Å³ per formula unit, formation energy -1425 kcal/mol

### BaMnO3
Space group Cm (No. 8), 10 atoms in the conventional cell
Cell: a = 5.615 Å, b = 5.555 Å, c = 3.924 Å, β = 90.80 °
Ba ×2 at 0.5043 0.0000 0.4963; neighbours 12 O at 2.75–2.87 Å
Mn ×2 at 0.0243 0.0000 0.9783; neighbours 6 O at 1.81–2.15 Å
O ×2 at 0.9938 0.0000 0.5153; neighbours 2 Mn at 1.82–2.12 Å, 4 Ba at 2.75–2.87 Å
O ×4 at 0.7381 0.2568 0.0049; neighbours 2 Mn at 1.81–2.15 Å, 4 Ba at 2.75–2.85 Å
Volume 61.2 Å³ per formula unit, formation energy -281 kcal/mol

### Ba2Mn2O5
Space group Ima2 (No. 46), 36 atoms in the conventional cell
Cell: a = 17.157 Å, b = 5.549 Å, c = 5.571 Å
Ba ×8 at 0.1132 0.9968 0.5041; neighbours 9 O at 2.59–2.92 Å
Mn ×4 at 0.0000 0.0000 0.0034; neighbours 6 O at 1.97–2.49 Å
Mn ×4 at 0.2500 0.0661 0.9761; neighbours 4 O at 1.85–1.94 Å
O ×8 at 0.4987 0.2487 0.7520; neighbours 2 Mn at 1.97 Å, 4 Ba at 2.75–2.78 Å
O ×8 at 0.1451 0.9867 0.0112; neighbours 2 Mn at 1.86–2.49 Å, 4 Ba at 2.74–2.92 Å
O ×4 at 0.2500 0.1309 0.6500; neighbours 2 Mn at 1.85–1.94 Å, 2 Ba at 2.59 Å
Volume 132.6 Å³ per formula unit, formation energy -520 kcal/mol

### BaMn6O12
Space group C2/m (No. 12), 76 atoms in the conventional cell
Cell: a = 13.615 Å, b = 8.583 Å, c = 9.608 Å, β = 132.78 °
Ba ×4 at 0.0000 0.7166 0.0000; neighbours 12 O at 2.68–3.57 Å
Mn ×4 at 0.8401 0.5000 0.1851; neighbours 6 O at 1.92–2.12 Å
Mn ×8 at 0.8355 0.1651 0.1823; neighbours 6 O at 1.88–1.95 Å
Mn ×4 at 0.1468 0.0000 0.4797; neighbours 6 O at 1.90–1.97 Å
Mn ×8 at 0.1458 0.3349 0.4739; neighbours 6 O at 1.84–1.95 Å
O ×4 at 0.3576 0.0000 0.4074; neighbours 3 Mn at 1.84–1.98 Å
O ×8 at 0.8513 0.1709 0.3935; neighbours 3 Mn at 1.88–1.90 Å, 1 Ba at 3.57 Å
O ×4 at 0.3431 0.0000 0.6545; neighbours 3 Mn at 1.95 Å, 2 Ba at 3.07 Å
O ×8 at 0.8380 0.1643 0.6424; neighbours 3 Mn at 1.93–1.94 Å, 1 Ba at 2.72 Å
O ×8 at 0.9594 0.6711 0.2681; neighbours 3 Mn at 1.88–1.92 Å, 1 Ba at 3.00 Å
O ×4 at 0.4572 0.5000 0.2781; neighbours 3 Mn at 1.88–1.90 Å
O ×8 at 0.7921 0.1663 0.9422; neighbours 3 Mn at 1.93–1.95 Å, 1 Ba at 2.68 Å
O ×4 at 0.2920 0.0000 0.9238; neighbours 3 Mn at 1.91–2.12 Å, 2 Ba at 3.03 Å
Volume 206.0 Å³ per formula unit, formation energy -933 kcal/mol